# Relaxed crystal structures (calculated, from a machine-learned potential, ±0.03 eV per atom)

### Cd3TeO6
Space group P2_1/c (No. 14), 20 atoms in the conventional cell
Cell: a = 5.469 Å, b = 5.622 Å, c = 9.683 Å, β = 124.41 °
Cd ×4 at 0.2699 0.4536 0.2585; neighbours 5 O at 2.23–2.55 Å
Cd ×2 at 0.5000 0.5000 0.0000; neighbours 6 O at 2.19–2.35 Å
Te ×2 at 0.0000 0.5000 0.5000; neighbours 6 O at 1.91–1.94 Å
O ×4 at 0.2455 0.7798 0.5806; neighbours 1 Te at 1.92 Å, 3 Cd at 2.23–2.55 Å
O ×4 at 0.6603 0.6749 0.4502; neighbours 1 Te at 1.91 Å, 2 Cd at 2.19–2.25 Å
O ×4 at 0.8966 0.9265 0.7777; neighbours 1 Te at 1.94 Å, 3 Cd at 2.26–2.35 Å
Volume 122.8 Å³ per formula unit, formation energy −13.86 eV per formula unit

---

### Zn3Cd3Te2O12
Space group Ia-3d (No. 230), 160 atoms in the conventional cell
Cell: a = 12.459 Å
Zn ×24 at 0.3750 0.0000 0.2500; neighbours 4 O at 1.92 Å
Cd ×24 at 0.1250 0.0000 0.2500; neighbours 8 O at 2.38–2.53 Å
Te ×16 at 0.5000 0.5000 0.5000; neighbours 6 O at 1.92 Å
O ×96 at 0.1064 0.2005 0.2754; neighbours 1 Zn at 1.92 Å, 1 Te at 1.92 Å, 2 Cd at 2.38–2.53 Å
Volume 241.7 Å³ per formula unit, formation energy −30.26 eV per formula unit
Same arrangement of atoms: Mn3Ga2Ge3O12, Y3Sc2Ga3O12, Mg3Fe2Ge3O12, Nd3Ho2Ga3O12

---

### CdTi2O5
Space group Cmcm (No. 63), 32 atoms in the conventional cell
Cell: a = 3.690 Å, b = 10.110 Å, c = 10.528 Å
Ti ×8 at 0.5000 0.1295 0.5657; neighbours 6 O at 1.80–2.25 Å
Cd ×4 at 0.5000 0.1917 0.2500; neighbours 6 O at 2.14–2.44 Å
O ×8 at 0.5000 0.0436 0.1048; neighbours 2 Ti at 1.80–1.99 Å, 1 Cd at 2.14 Å
O ×8 at 0.5000 0.3159 0.0514; neighbours 3 Ti at 1.93–2.25 Å, 1 Cd at 2.44 Å
O ×4 at 0.0000 0.3123 0.2500; neighbours 2 Ti at 2.03 Å, 2 Cd at 2.21 Å
Volume 98.2 Å³ per formula unit, formation energy −22.16 eV per formula unit